## Relaxed crystal structures (calculated, machine-learned potential, ±0.7 kcal/mol per atom)

SnNb6Se8
Space group P-3 (No. 147), 15 atoms in the conventional cell
Cell: a = 9.965 Å, c = 3.456 Å
Nb ×6 at 0.1074 0.4875 0.7492; neighbours 6 Se at 2.58–2.77 Å, 2 Nb at 2.85 Å
Sn ×1 at 0.0000 0.0000 0.5000; neighbours 6 Se at 3.21 Å
Se ×6 at 0.2765 0.3354 0.7513; neighbours 4 Nb at 2.58–2.77 Å, 1 Sn at 3.21 Å
Se ×2 at 0.6667 0.3333 0.7510; neighbours 6 Nb at 2.69 Å
Volume 297.2 Å³ per formula unit, formation energy -322 kcal/mol
Same arrangement of atoms: BiNb6Se8, NaNb6S8, NaNb6Se8, SnNb6S8

TiNb3Se6
Space group P6_322 (No. 182), 20 atoms in the conventional cell
Cell: a = 5.982 Å, c = 12.938 Å
Ti ×2 at 0.6667 0.3333 0.7500; neighbours 6 Se at 2.56 Å
Nb ×2 at 0.0000 0.0000 0.0000; neighbours 6 Se at 2.59 Å
Nb ×4 at 0.6667 0.3333 0.5004; neighbours 6 Se at 2.59–2.62 Å
Se ×12 at 0.3275 0.9941 0.8710; neighbours 1 Ti at 2.56 Å, 3 Nb at 2.59–2.62 Å
Volume 200.5 Å³ per formula unit, formation energy -266 kcal/mol
Same arrangement of atoms: MnTa3S6, Ta3VS6, MnNb3S6, CrTa3S6

## Relaxed crystal structure

TlNb9Se12
Space group R-3 (No. 148), 132 atoms in the conventional cell
Cell: a = 17.348 Å, c = 10.386 Å
Nb ×18 at 0.4240 0.4686 0.9162; neighbours 6 Se at 2.57–2.77 Å, 2 Nb at 2.88 Å
Nb ×18 at 0.4241 0.4689 0.2507; neighbours 6 Se at 2.58–2.77 Å, 2 Nb at 2.86 Å
Nb ×18 at 0.4247 0.4684 0.5831; neighbours 6 Se at 2.58–2.78 Å, 2 Nb at 2.85 Å
Tl ×3 at 0.3333 0.6667 0.6667; neighbours 6 Se at 3.27 Å
Tl ×3 at 0.6667 0.3333 0.8333; neighbours 6 Se at 3.27 Å
Se ×18 at 0.3331 0.0001 0.5833; neighbours 6 Nb at 2.70 Å
Se ×18 at 0.2604 0.4597 0.5831; neighbours 4 Nb at 2.57–2.78 Å, 1 Tl at 3.27 Å
Se ×18 at 0.2603 0.4600 0.2507; neighbours 4 Nb at 2.58–2.77 Å, 1 Tl at 3.27 Å
Se ×18 at 0.2608 0.4614 0.9162; neighbours 4 Nb at 2.58–2.77 Å
Volume 451.1 Å³ per formula unit, formation energy -510 kcal/mol